## Mixtures of solids and their lowest-energy products at 0 K (calculated)

PuTe2 + Pr2Te3: no products of lower energy found
4 GaCl3 + 2 U ⟶ Ga + 3 GaCl2 + 2 UCl3   -7.90 ± 0.4 eV
Dy2S3 + Pb: no products of lower energy found
3 GeF2 + 2 RhF3 ⟶ 2 Rh + 3 GeF4   -5.82 ± 0.3 eV
TcCl4 + PaCl5: no products of lower energy found
ZnS + Tb2S3: no products of lower energy found

---

2 PuTe2 + Rb2Te = Pu2Te3 + 2 RbTe
Formation energies (eV): PuTe2 -3.85; Rb2Te -3.52; Pu2Te3 -7.24; RbTe -2.02.
ΔE = 1×(-7.24) + 2×(-2.02) − 2×(-3.85) − 1×(-3.52) = -0.06 ± 0.3 eV

LuF3 + Ce = Lu + CeF3
Formation energies (eV): LuF3 -17.445; Ce 0.000; Lu 0.000; CeF3 -17.724.
ΔE = 1×(0.000) + 1×(-17.724) − 1×(-17.445) − 1×(0.000) ≈ -0.28 ± 0.1 eV

In2S3 + Ir2S3: no products of lower energy found

CdI2 + ScI3: no products of lower energy found

P3N5 + 8 Ce = 5 CeN + 3 CeP
Formation energies (eV): P3N5 -2.541; Ce 0.000; CeN -3.189; CeP -3.459.
ΔE = 5×(-3.189) + 3×(-3.459) − 1×(-2.541) − 8×(0.000) ≈ -23.78 ± 1.3 eV

3 FeCl2 + 2 Ce = 3 Fe + 2 CeCl3
Formation energies (eV): FeCl2 -3.579; Ce 0.000; Fe 0.000; CeCl3 -10.972.
ΔE = 3×(0.000) + 2×(-10.972) − 3×(-3.579) − 2×(0.000) ≈ -11.21 ± 0.2 eV

CaF2 + HoF3: no products of lower energy found

MnO2 + Ni = MnO + NiO
Formation energies (eV): MnO2 -5.496; Ni 0.000; MnO -4.084; NiO -2.459.
ΔE = 1×(-4.084) + 1×(-2.459) − 1×(-5.496) − 1×(0.000) ≈ -1.05 ± 0.08 eV

---

4 PuTe2 + Ir → IrTe2 + 2 Pu2Te3
Formation energies (eV): PuTe2 -3.846; Ir 0.000; IrTe2 -0.978; Pu2Te3 -7.236.
ΔE = 1×(-0.978) + 2×(-7.236) − 4×(-3.846) − 1×(0.000) ≈ -0.07 ± 0.5 eV

LuF3 + EuF3: no products of lower energy found

PbF2 + CeF4: no products of lower energy found

BiF3 + CF4: no products of lower energy found

BN + TmN: no products of lower energy found

12 PbSe2 + 4 Tb2Se3 → 9 Se + 12 PbSe + Tb8Se15
Formation energies (eV): PbSe2 -0.9688; Tb2Se3 -10.8270; Se 0.0000; PbSe -1.0142; Tb8Se15 -44.3217.
ΔE = 9×(0.0000) + 12×(-1.0142) + 1×(-44.3217) − 12×(-0.9688) − 4×(-10.8270) ≈ -1.56 ± 1.5 eV

---

PuTe2 + Lu2Te3: no products of lower energy found
TiI4 + CaI2: no products of lower energy found
3 CoBr2 + 2 Ga = 3 Co + 2 GaBr3   −33 ± 5 kcal/mol
TlI3 + MnI2: no products of lower energy found
Nd2O3 + Pr2O3: no products of lower energy found
Ta3N5 + Hf3N4: no products of lower energy found
MgTe + ZnTe: no products of lower energy found
2 BiBr3 + 3 Ca = 2 Bi + 3 CaBr2   −357 ± 5 kcal/mol
EuO + Yb2O3: no products of lower energy found
MoO3 + CeO2: no products of lower energy found

---

7 PuTe2 + 5 CrTe3 ⟶ Cr5Te8 + 7 PuTe3   -1.05 ± 1.2 eV
CrN + P3N5: no products of lower energy found
Cr2Te3 + Lu2Te3: no products of lower energy found
HfF4 + PuF4: no products of lower energy found
MoO3 + PdO: no products of lower energy found
3 SnS2 + 4 Pm ⟶ 3 Sn + 2 Pm2S3   -18.97 ± 0.4 eV

---

PuTe2 + 2 Sr ⟶ Pu + 2 SrTe
Formation energies (kcal/mol): PuTe2 -88.7; Sr 0.0; Pu 0.0; SrTe -93.2.
ΔE = 1×(0.0) + 2×(-93.2) − 1×(-88.7) − 2×(0.0) ≈ -98 ± 4 kcal/mol

ErN + Li3N: no products of lower energy found

---

8 PuTe2 + 3 Mo ⟶ Mo3Te4 + 4 Pu2Te3
Formation energies (kcal/mol): PuTe2 -88.7; Mo 0.0; Mo3Te4 -48.3; Pu2Te3 -166.9.
ΔE = 1×(-48.3) + 4×(-166.9) − 8×(-88.7) − 3×(0.0) ≈ -6 ± 20 kcal/mol

TaBr5 + Os: no products of lower energy found

AsCl3 + 3 Ag ⟶ As + 3 AgCl
Formation energies (kcal/mol): AsCl3 -77.9; Ag 0.0; As 0.0; AgCl -30.5.
ΔE = 1×(0.0) + 3×(-30.5) − 1×(-77.9) − 3×(0.0) ≈ -14 ± 3 kcal/mol

ScI3 + ThI4: no products of lower energy found

HgF2 + Co ⟶ Hg + CoF2
Formation energies (kcal/mol): HgF2 -107; Co 0; Hg 0; CoF2 -161.
ΔE = 1×(0) + 1×(-161) − 1×(-107) − 1×(0) = -54 ± 1.8 kcal/mol

FeCl3 + Er ⟶ Fe + ErCl3
Formation energies (kcal/mol): FeCl3 -98; Er 0; Fe 0; ErCl3 -232.
ΔE = 1×(0) + 1×(-232) − 1×(-98) − 1×(0) = -134 ± 2 kcal/mol

PbO + Pt: no products of lower energy found

LaF3 + TlF: no products of lower energy found

---

## Crystal structures of PuTe (±1.3 kJ/mol)

1) Fm-3m, 60.3 Å³ per formula unit, relative energy 0.0 kJ/mol; a = 6.225 Å
   Pu (0.000, 0.500, 0.000): 6 Te at 3.11 Å, 12 Pu at 4.40 Å
   Te (0.000, 0.000, 0.000): 6 Pu at 3.11 Å

2) Pm-3m, 53.9 Å³ per formula unit, relative energy 9.1 kJ/mol; a = 3.778 Å
   Pu (0.000, 0.000, 0.000): 8 Te at 3.27 Å, 6 Pu at 3.78 Å
   Te (0.500, 0.500, 0.500): 8 Pu at 3.27 Å

---

## Crystal structures of LiPu2TeO2 (±7 meV/atom)

a) Amm2, 113.0 Å³ per formula unit, energy above the lowest 0 meV/atom
   Li: 2 Te at 2.53 Å
   Pu: 4 O at 2.40–2.42 Å, 4 Te at 3.38 Å
   Pu: 4 O at 2.30–2.32 Å, 3 Te at 3.35–3.90 Å
   Te: 2 Li at 2.53 Å, 7 Pu at 3.35–3.90 Å
   O: 4 Pu at 2.30–2.42 Å
   O: 4 Pu at 2.32–2.40 Å
b) Cm, 105.7 Å³ per formula unit, energy above the lowest 98 meV/atom
   Li: 4 O at 2.14–2.16 Å, 1 Te at 2.53 Å
   Pu: 4 O at 2.31 Å, 4 Te at 3.55 Å
   Pu: 4 O at 2.60 Å, 4 Te at 3.26 Å
   Te: 1 Li at 2.53 Å, 8 Pu at 3.26–3.56 Å
   O: 2 Li at 2.14–2.16 Å, 4 Pu at 2.31–2.61 Å
c) I4/mmm, 124.9 Å³ per formula unit, energy above the lowest 177 meV/atom
   Li: 4 Te at 2.81 Å
   Pu: 4 O at 2.30 Å, 4 Te at 3.96 Å
   Te: 4 Li at 2.81 Å, 8 Pu at 3.96 Å
   O: 4 Pu at 2.30 Å

---

## Crystal structures of Pu2W2C3 (±1.1 kcal/mol)

A) C2/m, 101.9 Å³ per formula unit, energy above the lowest 10.0 kcal/mol; a = 11.430 Å, b = 3.262 Å, c = 5.676 Å, β = 105.6 °
   Pu (0.610, 0.000, 0.834): 5 C at 2.44–2.56 Å, 7 W at 3.21–3.40 Å, 6 Pu at 3.26–3.95 Å
   W (0.848, 0.000, 0.623): 4 C at 2.04–2.13 Å, 4 W at 2.82–3.26 Å, 7 Pu at 3.21–3.40 Å
   C (0.000, 0.000, 0.500): 2 W at 2.04 Å, 4 Pu at 2.56 Å
   C (0.762, 0.500, 0.745): 3 W at 2.11–2.13 Å, 3 Pu at 2.44–2.53 Å

B) C2/m, 100.6 Å³ per formula unit, energy above the lowest 0.0 kcal/mol; a = 11.837 Å, b = 3.259 Å, c = 5.658 Å, β = 112.7 °
   Pu (0.893, 0.500, 0.188): 5 C at 2.42–2.53 Å, 7 W at 3.21–3.40 Å, 6 Pu at 3.26–3.88 Å
   W (0.654, 0.500, 0.331): 4 C at 2.05–2.17 Å, 4 W at 2.85–3.26 Å, 7 Pu at 3.21–3.40 Å
   C (0.751, 0.500, 0.744): 3 W at 2.11–2.17 Å, 3 Pu at 2.42–2.49 Å
   C (0.000, 0.000, 0.000): 2 W at 2.05 Å, 4 Pu at 2.53 Å